Relaxed crystal structure (calculated, ±0.03 eV/atom)

SrNdHfTiO6
Space group F-43m (No. 216), 40 atoms in the conventional cell
Cell: a = 7.990 Å
Sr ×4 at 0.0000 0.0000 0.0000; neighbours 12 O at 2.83 Å
Nd ×4 at 0.0000 0.0000 0.5000; neighbours 12 O at 2.83 Å
Hf ×4 at 0.7500 0.2500 0.2500; neighbours 6 O at 2.04 Å
Ti ×4 at 0.2500 0.7500 0.7500; neighbours 6 O at 1.95 Å
O ×24 at 0.9943 0.2500 0.7500; neighbours 1 Ti at 1.95 Å, 1 Hf at 2.04 Å, 2 Sr at 2.83 Å, 2 Nd at 2.83 Å
Volume 127.5 Å³ per formula unit, formation energy -3.484 eV/atom